## Crystal structure (computed, from a machine-learned potential, ±3 kJ/mol per atom)

### K2TlScBr6
Space group Fm-3m (No. 225), 40 atoms in the conventional cell
Cell: a = 11.402 Å
K ×8 at 0.7500 0.2500 0.7500; neighbours 12 Br at 4.04 Å
Sc ×4 at 0.0000 0.5000 0.0000; neighbours 6 Br at 2.62 Å
Tl ×4 at 0.0000 0.0000 0.0000; neighbours 6 Br at 3.08 Å
Br ×24 at 0.7297 0.0000 0.0000; neighbours 1 Sc at 2.62 Å, 1 Tl at 3.08 Å, 4 K at 4.04 Å
Volume 370.6 Å³ per formula unit, formation energy −1620 kJ/mol